Reaction energies between solids at 0 K (computed, machine-learned potential)

P2O5 + 2 CuO ⟶ Cu2P2O7   -60 ± 4 kcal/mol
Re2O7 + 3 Gd2O3 ⟶ 2 Gd3ReO8   -77 ± 9 kcal/mol
2 Lu2O3 + 3 HfO2 ⟶ Lu4Hf3O12   -9 ± 7 kcal/mol
In2Se3 + 3 Pr2Se3 ⟶ 2 Pr3InSe6   -8 ± 14 kcal/mol
WBr4 + 2 RbBr ⟶ Rb2WBr6   -11 ± 1.5 kcal/mol
YI3 + 2 SrI2 ⟶ Sr2YI7   11 ± 1.7 kcal/mol
P2O5 + ZrO2 ⟶ ZrP2O7   -52 ± 4 kcal/mol
MnO + 4 CdO ⟶ Cd4MnO5   1 ± 4 kcal/mol
2 Bi2O3 + Cs2O ⟶ Cs2Bi4O7   -55 ± 5 kcal/mol
ZrF4 + TlF ⟶ TlZrF5   -11 ± 1.2 kcal/mol

* * *

4 SiS2 + 3 Sm2S3 → Sm6Si4S17
Formation energies (eV): SiS2 -2.36; Sm2S3 -11.94; Sm6Si4S17 -45.92.
ΔE = 1×(-45.92) − 4×(-2.36) − 3×(-11.94) = -0.66 ± 0.6 eV

5 Sr3N2 + 2 Zr3N4 → 3 Sr5Zr2N6
Formation energies (eV): Sr3N2 -2.964; Zr3N4 -11.784; Sr5Zr2N6 -13.487.
ΔE = 3×(-13.487) − 5×(-2.964) − 2×(-11.784) ≈ -2.07 ± 1.3 eV

P2O5 + 2 MnO2 → Mn2P2O9
Formation energies (eV): P2O5 -15.773; MnO2 -5.496; Mn2P2O9 -26.983.
ΔE = 1×(-26.983) − 1×(-15.773) − 2×(-5.496) ≈ -0.22 ± 0.2 eV

* * *

Zr3N4 + Mn3N2 ⟶ 3 MnZrN2   -16 ± 9 kcal/mol
7 HfO2 + 2 SrO ⟶ Sr2Hf7O16   -40 ± 10 kcal/mol
2 RbCl + NdCl3 ⟶ Rb2NdCl5   -11 ± 1.3 kcal/mol
CaBr2 + TlBr ⟶ TlCaBr3   -3 ± 0.8 kcal/mol
BaS + SnS ⟶ BaSnS2   -3 ± 2 kcal/mol
2 GaCl3 + NiCl2 ⟶ NiGa2Cl8   -3 ± 1.8 kcal/mol